Crystal structures (computed, from a machine-learned potential, ±1.2 kcal/mol per atom)

CaPtGe
Space group Pnma (No. 62), 12 atoms in the conventional cell
Cell: a = 7.121 Å, b = 4.388 Å, c = 7.397 Å
Ca ×4 at 0.0053 0.2500 0.6945; neighbours 6 Pt at 3.00–3.28 Å, 6 Ge at 3.04–3.24 Å, 6 Ca at 3.62–4.39 Å
Ge ×4 at 0.6798 0.2500 0.4164; neighbours 4 Pt at 2.55–2.68 Å, 6 Ca at 3.04–3.24 Å
Pt ×4 at 0.8031 0.2500 0.0922; neighbours 4 Ge at 2.55–2.68 Å, 6 Ca at 3.00–3.28 Å
Volume 57.8 Å³ per formula unit, formation energy -60 kcal/mol

TmZr3
Space group P6_3/mmc (No. 194), 8 atoms in the conventional cell
Cell: a = 6.593 Å, c = 5.183 Å
Tm ×2 at 0.6667 0.3333 0.2500; neighbours 12 Zr at 3.24–3.30 Å, 6 Tm at 4.60 Å
Zr ×6 at 0.3251 0.1625 0.7500; neighbours 8 Zr at 3.19–3.38 Å, 4 Tm at 3.24–3.30 Å
Volume 97.5 Å³ per formula unit, formation energy 3 kcal/mol

Y2H16S3O20
Space group C2/c (No. 15), 164 atoms in the conventional cell
Cell: a = 13.350 Å, b = 6.663 Å, c = 18.075 Å, β = 102.11 °
Y ×8 at 0.3329 0.9783 0.6072; neighbours 8 O at 2.28–2.46 Å
H ×8 at 0.4919 0.2987 0.6585; neighbours 1 O at 0.97 Å
H ×8 at 0.0526 0.6004 0.6493; neighbours 1 O at 0.98 Å
H ×8 at 0.4940 0.6783 0.6048; neighbours 1 O at 0.98 Å
H ×8 at 0.0125 0.3297 0.5436; neighbours 1 O at 0.97 Å
H ×8 at 0.2721 0.9786 0.7538; neighbours 1 O at 0.97 Å
H ×8 at 0.1701 0.0425 0.6974; neighbours 1 O at 0.97 Å
H ×8 at 0.1245 0.9104 0.5102; neighbours 1 O at 0.97 Å
H ×8 at 0.1433 0.1409 0.5148; neighbours 1 O at 0.97 Å
S ×8 at 0.2177 0.4712 0.5893; neighbours 4 O at 1.46–1.50 Å
S ×4 at 0.5000 0.6784 0.7500; neighbours 4 O at 1.47 Å
O ×8 at 0.1621 0.4639 0.6505; neighbours 1 S at 1.46 Å
O ×8 at 0.2597 0.6707 0.5812; neighbours 1 S at 1.46 Å, 1 Y at 2.28 Å
O ×8 at 0.3010 0.3232 0.6019; neighbours 1 S at 1.47 Å, 1 Y at 2.34 Å
O ×8 at 0.1450 0.4234 0.5164; neighbours 1 S at 1.50 Å, 1 Y at 2.40 Å
O ×8 at 0.4146 0.8051 0.7123; neighbours 1 S at 1.47 Å, 1 Y at 2.29 Å
O ×8 at 0.0341 0.0517 0.6929; neighbours 1 S at 1.48 Å
O ×8 at 0.4846 0.1619 0.6393; neighbours 2 H at 0.97 Å, 1 Y at 2.33 Å
O ×8 at 0.4587 0.7641 0.5633; neighbours 2 H at 0.97 Å, 1 Y at 2.46 Å
O ×8 at 0.2421 0.0098 0.7011; neighbours 2 H at 0.97 Å, 1 Y at 2.29 Å
O ×8 at 0.1577 0.0169 0.5432; neighbours 2 H at 0.97 Å, 1 Y at 2.40 Å
Volume 393.0 Å³ per formula unit, formation energy -1598 kcal/mol

Ca3CoRhO6
Space group P2_1/c (No. 14), 44 atoms in the conventional cell
Cell: a = 8.847 Å, b = 9.157 Å, c = 6.343 Å, β = 92.79 °
Ca ×4 at 0.5666 0.6854 0.1221; neighbours 8 O at 2.32–2.60 Å
Ca ×4 at 0.0640 0.1816 0.1174; neighbours 8 O at 2.29–2.63 Å
Ca ×4 at 0.7479 0.1328 0.7512; neighbours 8 O at 2.31–2.64 Å
Co ×4 at 0.7484 0.5026 0.7553; neighbours 6 O at 2.00–2.23 Å
Rh ×2 at 0.5000 0.0000 0.0000; neighbours 6 O at 2.00 Å
Rh ×2 at 0.0000 0.5000 0.0000; neighbours 6 O at 1.99 Å
O ×4 at 0.3009 0.0985 0.0347; neighbours 1 Rh at 2.00 Å, 1 Co at 2.07 Å, 4 Ca at 2.31–2.56 Å
O ×4 at 0.8061 0.6071 0.0389; neighbours 1 Rh at 2.00 Å, 1 Co at 2.08 Å, 4 Ca at 2.32–2.64 Å
O ×4 at 0.4672 0.0616 0.6987; neighbours 1 Rh at 2.00 Å, 1 Co at 2.02 Å, 4 Ca at 2.34–2.60 Å
O ×4 at 0.9818 0.5713 0.7027; neighbours 1 Rh at 1.99 Å, 1 Co at 2.20 Å, 4 Ca at 2.29–2.57 Å
O ×4 at 0.3767 0.8243 0.9173; neighbours 1 Rh at 2.00 Å, 1 Co at 2.23 Å, 4 Ca at 2.31–2.58 Å
O ×4 at 0.8644 0.3384 0.8956; neighbours 1 Rh at 2.00 Å, 1 Co at 2.00 Å, 4 Ca at 2.31–2.63 Å
Volume 128.3 Å³ per formula unit, formation energy -577 kcal/mol

AlH6P3O12
Space group P2/c (No. 13), 44 atoms in the conventional cell
Cell: a = 7.905 Å, b = 4.877 Å, c = 11.614 Å, β = 96.63 °
Al ×2 at 0.5000 0.0000 0.0000; neighbours 6 O at 1.86–1.88 Å
P ×2 at 0.5000 0.7618 0.7500; neighbours 4 O at 1.49–1.57 Å
P ×4 at 0.2810 0.5030 0.4029; neighbours 4 O at 1.49–1.61 Å
H ×4 at 0.0167 0.3744 0.8668; neighbours 1 O at 1.02 Å
H ×4 at 0.8054 0.0872 0.8804; neighbours 1 O at 0.97 Å
H ×4 at 0.0258 0.9374 0.6364; neighbours 1 O at 0.97 Å
O ×4 at 0.0878 0.4514 0.3764; neighbours 1 H at 1.02 Å, 1 P at 1.54 Å
O ×4 at 0.3548 0.4352 0.2823; neighbours 2 P at 1.57–1.61 Å
O ×4 at 0.6853 0.7987 0.0714; neighbours 1 P at 1.49 Å, 1 Al at 1.88 Å
O ×4 at 0.0858 0.1094 0.6486; neighbours 2 H at 0.97 Å
O ×4 at 0.5696 0.9198 0.8544; neighbours 1 P at 1.49 Å, 1 Al at 1.88 Å
O ×4 at 0.6428 0.6957 0.5078; neighbours 1 P at 1.50 Å, 1 Al at 1.86 Å
Volume 222.4 Å³ per formula unit, formation energy -1051 kcal/mol

ScNbRu2
Space group Fm-3m (No. 225), 16 atoms in the conventional cell
Cell: a = 6.319 Å
Sc ×4 at 0.5000 0.5000 0.5000; neighbours 8 Ru at 2.74 Å, 6 Nb at 3.16 Å
Nb ×4 at 0.0000 0.0000 0.0000; neighbours 8 Ru at 2.74 Å, 6 Sc at 3.16 Å
Ru ×8 at 0.2500 0.2500 0.7500; neighbours 4 Sc at 2.74 Å, 4 Nb at 2.74 Å, 6 Ru at 3.16 Å
Volume 63.1 Å³ per formula unit, formation energy -51 kcal/mol